Relaxed crystal structures (calculated, ±0.03 eV per atom)

### KNaBi2O6
Space group Cmmm (No. 65), 20 atoms in the conventional cell
Cell: a = 8.043 Å, b = 8.108 Å, c = 4.172 Å
K ×2; neighbours 12 O at 2.60–3.28 Å
Na ×2; neighbours 8 O at 2.56–2.86 Å
Bi ×4; neighbours 6 O at 2.06–2.09 Å
O ×4; neighbours 2 Bi at 2.09 Å, 2 Na at 2.86 Å, 2 K at 2.86 Å
O ×4; neighbours 2 Bi at 2.06 Å, 2 K at 2.60 Å
O ×4; neighbours 2 Bi at 2.09 Å, 2 Na at 2.56 Å, 2 K at 3.28 Å
Volume 136.0 Å³ per formula unit, formation energy -11.66 eV per formula unit

### KNaBi4O12
Space group Amm2 (No. 38), 36 atoms in the conventional cell
Cell: a = 8.443 Å, b = 7.864 Å, c = 7.885 Å
K ×2; neighbours 10 O at 2.72–2.93 Å
Na ×2; neighbours 6 O at 2.28–2.88 Å
Bi ×8; neighbours 6 O at 2.06–2.25 Å
O ×8; neighbours 2 Bi at 2.06 Å, 1 K at 2.76 Å
O ×4; neighbours 2 Bi at 2.06 Å, 1 Na at 2.28 Å
O ×4; neighbours 2 Bi at 2.07 Å, 1 K at 2.87 Å, 1 Na at 2.88 Å
O ×4; neighbours 2 Bi at 2.06 Å, 2 K at 2.72–2.93 Å
O ×4; neighbours 2 Bi at 2.25 Å, 1 Na at 2.36 Å
Volume 261.7 Å³ per formula unit, formation energy -12.51 eV per formula unit

### KNaBi2Ti4O12
Space group Amm2 (No. 38), 40 atoms in the conventional cell
Cell: a = 7.693 Å, b = 7.692 Å, c = 8.400 Å
K ×2; neighbours 12 O at 2.67–3.00 Å
Na ×2; neighbours 8 O at 2.45–2.71 Å
Ti ×8; neighbours 6 O at 1.73–2.47 Å
Bi ×2; neighbours 8 O at 2.22–2.85 Å
Bi ×2; neighbours 8 O at 2.24–2.82 Å
O ×4; neighbours 2 Ti at 1.97 Å, 1 Bi at 2.27 Å, 1 Na at 2.51 Å, 1 K at 2.99 Å
O ×4; neighbours 2 Ti at 1.96 Å, 1 Bi at 2.22 Å, 1 K at 2.67 Å
O ×4; neighbours 2 Ti at 1.96 Å, 1 Bi at 2.26 Å, 1 Na at 2.45 Å
O ×4; neighbours 2 Ti at 1.98 Å, 1 Bi at 2.24 Å, 2 K at 2.72–3.00 Å
O ×8; neighbours 2 Ti at 1.73–2.47 Å, 1 Na at 2.71 Å, 1 K at 2.80 Å, 2 Bi at 2.82–2.85 Å
Volume 248.6 Å³ per formula unit, formation energy -52.16 eV per formula unit

---

Relaxed crystal structure (±0.03 eV/atom)

### KNaBi2Ti4O12
Space group Cm (No. 8), 40 atoms in the conventional cell
Cell: a = 9.975 Å, b = 5.453 Å, c = 9.972 Å, β = 113.80 °
K ×2 at 0.3676 0.5000 0.6293; neighbours 12 O at 2.69–3.01 Å
Na ×2 at 0.3505 0.0000 0.1482; neighbours 8 O at 2.46–2.79 Å
Ti ×2 at 0.4876 0.0000 0.5106; neighbours 6 O at 1.73–2.44 Å
Ti ×2 at 0.7398 0.5000 0.7619; neighbours 6 O at 1.73–2.44 Å
Ti ×2 at 0.2344 0.5000 0.2584; neighbours 6 O at 1.73–2.46 Å
Ti ×2 at 0.4881 0.5000 0.0106; neighbours 6 O at 1.73–2.45 Å
Bi ×2 at 0.5890 0.0000 0.9109; neighbours 8 O at 2.24–2.84 Å
Bi ×2 at 0.5841 0.5000 0.4091; neighbours 8 O at 2.24–2.86 Å
O ×2 at 0.6387 0.5000 0.8674; neighbours 2 Ti at 1.73–2.45 Å, 1 Na at 2.74 Å, 1 K at 2.79 Å, 2 Bi at 2.84 Å
O ×2 at 0.3843 0.0000 0.6144; neighbours 2 Ti at 1.73–2.44 Å, 2 K at 2.74 Å, 2 Bi at 2.84–2.86 Å
O ×2 at 0.6267 0.0000 0.3581; neighbours 2 Ti at 1.73–2.44 Å, 1 Na at 2.70 Å, 1 K at 2.80 Å, 2 Bi at 2.84 Å
O ×2 at 0.3865 0.5000 0.1160; neighbours 2 Ti at 1.73–2.46 Å, 2 Na at 2.79 Å, 2 Bi at 2.79–2.84 Å
O ×4 at 0.1349 0.7423 0.1063; neighbours 2 Ti at 1.95–1.98 Å, 1 Bi at 2.24 Å, 1 Na at 2.46 Å
O ×4 at 0.8930 0.2600 0.8680; neighbours 2 Ti at 1.96 Å, 1 Bi at 2.25 Å, 1 K at 2.69 Å
O ×4 at 0.6292 0.7388 0.6069; neighbours 2 Ti at 1.96–1.98 Å, 1 Bi at 2.25 Å, 2 K at 2.70–3.00 Å
O ×4 at 0.3885 0.2598 0.3661; neighbours 2 Ti at 1.97 Å, 1 Bi at 2.24 Å, 1 Na at 2.49 Å, 1 K at 3.01 Å
Volume 248.1 Å³ per formula unit, formation energy -2.607 eV/atom